Crystal structures (calculated, machine-learned potential, ±0.05 eV/atom)

### BaH2S5O6
Space group P1 (No. 1), 28 atoms in the conventional cell
Cell: a = 4.846 Å, b = 10.238 Å, c = 11.090 Å, α = 107.41 °, β = 95.99 °, γ = 90.38 °
Ba ×1 at 0.7666 0.2111 0.3804; neighbours 8 O at 2.63–3.02 Å, 1 H at 2.99 Å
Ba ×1 at 0.2346 0.7899 0.6210; neighbours 8 O at 2.64–3.02 Å, 1 H at 3.00 Å
H ×1 at 0.2109 0.2817 0.6010; neighbours 1 Ba at 2.99 Å
H ×1 at 0.7905 0.7191 0.4001; neighbours 1 Ba at 3.00 Å
H ×1 at 0.5211 0.0181 0.9763
H ×1 at 0.4648 0.9700 0.0076
S ×1 at 0.3415 0.9232 0.3170; neighbours 3 O at 1.44–1.47 Å, 1 S at 2.10 Å
S ×1 at 0.6597 0.0778 0.6842; neighbours 3 O at 1.44–1.47 Å, 1 S at 2.10 Å
S ×1 at 0.3513 0.4595 0.3200; neighbours 3 O at 1.44–1.47 Å, 1 S at 2.10 Å
S ×1 at 0.6497 0.5415 0.6813; neighbours 3 O at 1.44–1.47 Å, 1 S at 2.10 Å
S ×1 at 0.1490 0.4750 0.1483; neighbours 2 S at 2.04–2.10 Å
S ×1 at 0.8520 0.5258 0.8529; neighbours 2 S at 2.04–2.10 Å
S ×1 at 0.3816 0.6253 0.1149; neighbours 2 S at 2.04 Å
S ×1 at 0.6192 0.3756 0.8864; neighbours 2 S at 2.04 Å
S ×1 at 0.1415 0.7929 0.1453; neighbours 2 S at 2.04–2.10 Å
S ×1 at 0.8593 0.2080 0.8560; neighbours 2 S at 2.04–2.10 Å
O ×1 at 0.2834 0.8696 0.4184; neighbours 1 S at 1.44 Å, 1 Ba at 2.64 Å
O ×1 at 0.7183 0.1312 0.5828; neighbours 1 S at 1.44 Å, 1 Ba at 2.64 Å
O ×1 at 0.2211 0.3328 0.3273; neighbours 1 S at 1.47 Å, 2 Ba at 2.72–3.01 Å
O ×1 at 0.7800 0.6681 0.6739; neighbours 1 S at 1.47 Å, 2 Ba at 2.72–3.01 Å
O ×1 at 0.2957 0.5799 0.4204; neighbours 1 S at 1.44 Å, 1 Ba at 2.64 Å
O ×1 at 0.7052 0.4210 0.5809; neighbours 1 S at 1.44 Å, 1 Ba at 2.63 Å
O ×1 at 0.2141 0.0540 0.3226; neighbours 1 S at 1.47 Å, 2 Ba at 2.72–3.02 Å
O ×1 at 0.7868 0.9469 0.6787; neighbours 1 S at 1.47 Å, 2 Ba at 2.72–3.02 Å
O ×1 at 0.6430 0.4418 0.3036; neighbours 1 S at 1.45 Å, 1 Ba at 2.79 Å
O ×1 at 0.3580 0.5591 0.6977; neighbours 1 S at 1.45 Å, 1 Ba at 2.79 Å
O ×1 at 0.3673 0.0707 0.7000; neighbours 1 S at 1.45 Å, 1 Ba at 2.79 Å
O ×1 at 0.6338 0.9304 0.3010; neighbours 1 S at 1.45 Å, 1 Ba at 2.79 Å
Volume 260.9 Å³ per formula unit, formation energy -1.096 eV/atom

---

### In4P6O21
Space group P2_1/c (No. 14), 124 atoms in the conventional cell
Cell: a = 13.403 Å, b = 9.707 Å, c = 13.167 Å, β = 108.81 °
In ×4 at 0.7690 0.7736 0.7820; neighbours 6 O at 2.03–2.30 Å
In ×4 at 0.7330 0.2442 0.2198; neighbours 6 O at 2.05–2.24 Å
In ×4 at 0.9812 0.7804 0.4823; neighbours 6 O at 2.04–2.27 Å
In ×4 at 0.4778 0.7416 0.9810; neighbours 6 O at 2.04–2.25 Å
P ×4 at 0.7344 0.8211 0.5107; neighbours 4 O at 1.49–1.59 Å
P ×4 at 0.5755 0.9706 0.1770; neighbours 4 O at 1.49–1.58 Å
P ×4 at 0.0673 0.9802 0.7045; neighbours 4 O at 1.50–1.58 Å
P ×4 at 0.9223 0.0315 0.8294; neighbours 4 O at 1.49–1.57 Å
P ×4 at 0.7604 0.3625 0.9824; neighbours 4 O at 1.50–1.59 Å
P ×4 at 0.5680 0.5163 0.1958; neighbours 4 O at 1.49–1.57 Å
O ×4 at 0.8770 0.3459 0.0399; neighbours 1 P at 1.51 Å, 1 In at 2.11 Å
O ×4 at 0.1802 0.9236 0.2507; neighbours 1 P at 1.50 Å, 1 In at 2.06 Å
O ×4 at 0.3056 0.7947 0.4545; neighbours 1 P at 1.54 Å, 2 In at 2.24 Å
O ×4 at 0.0820 0.1247 0.1520; neighbours 1 P at 1.54 Å, 2 In at 2.14–2.27 Å
O ×4 at 0.6569 0.5800 0.2833; neighbours 1 P at 1.50 Å, 1 In at 2.07 Å
O ×4 at 0.9886 0.5569 0.7224; neighbours 2 P at 1.57 Å
O ×4 at 0.6734 0.8917 0.2310; neighbours 1 P at 1.49 Å, 1 In at 2.03 Å
O ×4 at 0.8920 0.8973 0.3447; neighbours 1 P at 1.54 Å, 2 In at 2.15–2.30 Å
O ×4 at 0.7784 0.6899 0.1301; neighbours 1 P at 1.49 Å, 1 In at 2.07 Å
O ×4 at 0.8467 0.3975 0.7188; neighbours 1 P at 1.50 Å, 1 In at 2.05 Å
O ×4 at 0.5877 0.1366 0.6778; neighbours 1 P at 1.54 Å, 2 In at 2.18–2.24 Å
O ×4 at 0.2751 0.8115 0.6312; neighbours 1 P at 1.50 Å, 1 In at 2.07 Å
O ×4 at 0.0478 0.8899 0.0678; neighbours 1 P at 1.49 Å, 1 In at 2.04 Å
O ×4 at 0.7296 0.5211 0.9765; neighbours 2 P at 1.59 Å
O ×4 at 0.6056 0.3946 0.6330; neighbours 1 P at 1.54 Å, 2 In at 2.15–2.19 Å
O ×4 at 0.9896 0.6021 0.1176; neighbours 1 P at 1.50 Å, 1 In at 2.09 Å
O ×4 at 0.6254 0.7368 0.9586; neighbours 1 P at 1.51 Å, 1 In at 2.09 Å
O ×4 at 0.4663 0.9789 0.7303; neighbours 2 P at 1.57 Å
O ×4 at 0.5109 0.3951 0.4054; neighbours 1 P at 1.50 Å, 1 In at 2.08 Å
O ×4 at 0.5369 0.5882 0.0898; neighbours 1 P at 1.49 Å, 1 In at 2.04 Å
O ×4 at 0.1907 0.2520 0.0420; neighbours 1 P at 1.55 Å, 2 In at 2.22–2.24 Å
Volume 405.4 Å³ per formula unit, formation energy -2.363 eV/atom

* * *

Crystal structures (±6 kJ/mol per atom)

### Ag14MgPb6O18
Space group P1 (No. 1), 39 atoms in the conventional cell
Cell: a = 8.162 Å, b = 8.479 Å, c = 9.406 Å, α = 71.01 °, β = 69.12 °, γ = 74.79 °
Mg ×1 at 0.8308 0.8374 0.8364
Ag ×1 at 0.1761 0.1683 0.6701
Ag ×1 at 0.3261 0.8257 0.8392
Ag ×1 at 0.8186 0.3432 0.8306
Ag ×1 at 0.0295 0.5100 0.4788
Ag ×1 at 0.9672 0.0023 0.9737
Ag ×1 at 0.7001 0.6926 0.6805
Ag ×1 at 0.5715 0.5294 0.5566
Ag ×1 at 0.4260 0.3730 0.4148
Ag ×1 at 0.2319 0.2927 0.2573
Ag ×1 at 0.0787 0.0939 0.1684
Ag ×1 at 0.5186 0.9836 0.4987
Ag ×1 at 0.6379 0.1727 0.1672
Ag ×1 at 0.8633 0.8313 0.3040
Ag ×1 at 0.4755 0.5031 0.0071
Pb ×1 at 0.1603 0.4919 0.8357
Pb ×1 at 0.4865 0.1517 0.8475
Pb ×1 at 0.1736 0.8272 0.5143
Pb ×1 at 0.8433 0.1778 0.5128
Pb ×1 at 0.4806 0.8261 0.1699
Pb ×1 at 0.8314 0.5179 0.1554
O ×1 at 0.1935 0.2107 0.8788
O ×1 at 0.4475 0.4296 0.8122
O ×1 at 0.1722 0.0926 0.4793
O ×1 at 0.1245 0.7772 0.7745
O ×1 at 0.7764 0.1132 0.7977
O ×1 at 0.8677 0.5531 0.8911
O ×1 at 0.5303 0.8705 0.9053
O ×1 at 0.2050 0.5457 0.5838
O ×1 at 0.5362 0.1677 0.6005
O ×1 at 0.1178 0.4806 0.0766
O ×1 at 0.4653 0.8035 0.4150
O ×1 at 0.4496 0.1017 0.0995
O ×1 at 0.8283 0.5473 0.3742
O ×1 at 0.1923 0.8319 0.2757
O ×1 at 0.8150 0.2532 0.2326
O ×1 at 0.5400 0.5570 0.1908
O ×1 at 0.8846 0.8827 0.5919
O ×1 at 0.7811 0.7989 0.0775
Volume 567.2 Å³ per formula unit, formation energy -2257 kJ/mol

---

### U2FeAl20
Space group I-42m (No. 121), 92 atoms in the conventional cell
Cell: a = 12.621 Å, c = 10.038 Å
U ×8 at 0.6616 0.6616 0.7499
Al ×8 at 0.2466 0.7534 0.0037
Al ×16 at 0.2650 0.4120 0.2494
Al ×16 at 0.0709 0.6594 0.8915
Al ×8 at 0.0000 0.8481 0.5000
Al ×16 at 0.1597 0.5709 0.1080
Al ×4 at 0.5000 0.5000 0.7485
Al ×8 at 0.6524 0.5000 0.5000
Al ×4 at 0.0000 0.5000 0.2500
Fe ×4 at 0.0000 0.5000 0.0000
Volume 399.7 Å³ per formula unit, formation energy -302 kJ/mol

---

### CaMg2N2
Space group P-3m1 (No. 164), 5 atoms in the conventional cell
Cell: a = 3.528 Å, c = 6.050 Å
Ca ×1 at 0.0000 0.0000 0.5000
Mg ×2 at 0.3333 0.6667 0.8602
N ×2 at 0.3333 0.6667 0.2330
Volume 65.2 Å³ per formula unit, formation energy -456 kJ/mol
Same arrangement of atoms: Ag2BaS2, LiNi2S2, Pu2SO2, Cu2TmS2

---

### Sr12Al14O33
Space group I-4 (No. 82), 118 atoms in the conventional cell
Cell: a = 12.301 Å, c = 12.223 Å
Sr ×4 at 0.0000 0.5000 0.4363
Sr ×8 at 0.2566 0.8946 0.3681
Sr ×8 at 0.7404 0.8611 0.8714
Sr ×4 at 0.5000 0.5000 0.2698
Al ×2 at 0.0000 0.0000 0.5000
Al ×2 at 0.0000 0.5000 0.7500
Al ×8 at 0.7513 0.1270 0.8738
Al ×8 at 0.7699 0.9814 0.6392
Al ×8 at 0.4871 0.7662 0.3946
O ×8 at 0.6514 0.2199 0.8325
O ×8 at 0.0513 0.9019 0.4099
O ×8 at 0.8908 0.5423 0.6689
O ×8 at 0.7038 0.0368 0.9734
O ×8 at 0.0633 0.3046 0.4462
O ×8 at 0.3559 0.7116 0.4223
O ×8 at 0.9302 0.8179 0.8181
O ×8 at 0.7983 0.0412 0.7687
O ×2 at 0.5000 0.0000 0.7500
Volume 924.8 Å³ per formula unit, formation energy -19359 kJ/mol

---

### Li7Ni3MnP6O24
Space group P1 (No. 1), 41 atoms in the conventional cell
Cell: a = 8.295 Å, b = 8.334 Å, c = 8.396 Å, α = 90.09 °, β = 118.01 °, γ = 119.35 °
Li ×1 at 0.9399 0.7946 0.3359
Li ×1 at 0.5107 0.1338 0.2778
Li ×1 at 0.1456 0.3825 0.2579
Li ×1 at 0.0289 0.3864 0.5638
Li ×1 at 0.9005 0.6371 0.8094
Li ×1 at 0.5628 0.9272 0.8295
Li ×1 at 0.1295 0.1298 0.9508
Mn ×1 at 0.7104 0.8521 0.5545
Ni ×1 at 0.7007 0.3610 0.0420
Ni ×1 at 0.2841 0.1577 0.4183
Ni ×1 at 0.2903 0.6586 0.9365
P ×1 at 0.5064 0.4851 0.2423
P ×1 at 0.2078 0.7485 0.2321
P ×1 at 0.7898 0.0411 0.2414
P ×1 at 0.2092 0.9626 0.7537
P ×1 at 0.7732 0.2405 0.7210
P ×1 at 0.4824 0.5456 0.7244
O ×1 at 0.3701 0.2720 0.2284
O ×1 at 0.6806 0.5301 0.2007
O ×1 at 0.6249 0.6072 0.4485
O ×1 at 0.2032 0.7655 0.0448
O ×1 at 0.1467 0.8848 0.2602
O ×1 at 0.0452 0.5446 0.2157
O ×1 at 0.5927 0.8878 0.0569
O ×1 at 0.7747 0.2097 0.2891
O ×1 at 0.1951 0.0087 0.5779
O ×1 at 0.9856 0.8835 0.7423
O ×1 at 0.3261 0.5166 0.1080
O ×1 at 0.5710 0.1873 0.5343
O ×1 at 0.4469 0.8257 0.3888
O ×1 at 0.6606 0.5132 0.8516
O ×1 at 0.9900 0.1131 0.2299
O ×1 at 0.8138 0.9401 0.3992
O ×1 at 0.2412 0.7932 0.7555
O ×1 at 0.3789 0.1343 0.9323
O ×1 at 0.9560 0.4456 0.7564
O ×1 at 0.8559 0.1104 0.7028
O ×1 at 0.7341 0.2076 0.8818
O ×1 at 0.3209 0.4010 0.5276
O ×1 at 0.3325 0.5264 0.7929
O ×1 at 0.6026 0.7578 0.7150
Volume 425.9 Å³ per formula unit, formation energy -9099 kJ/mol

---

### Li4Co3O7
Space group R-3 (No. 148), 84 atoms in the conventional cell
Cell: a = 7.404 Å, c = 13.916 Å
Li ×18 at 0.4802 0.1012 0.6697
Li ×3 at 0.3333 0.6667 0.6667
Li ×3 at 0.6667 0.3333 0.8333
Co ×18 at 0.2417 0.0497 0.8332
O ×18 at 0.4128 0.2826 0.7579
O ×18 at 0.4756 0.0962 0.4271
O ×6 at 0.0000 0.0000 0.7614
Volume 110.1 Å³ per formula unit, formation energy -2354 kJ/mol